## Crystal structures (calculated, ±1.2 kcal/mol per atom)

Li3Co4TeO8
Space group C2/m (No. 12), 32 atoms in the conventional cell
Cell: a = 10.214 Å, b = 6.092 Å, c = 6.103 Å, β = 125.46 °
Li ×4; neighbours 6 O at 2.05–2.24 Å
Li ×2; neighbours 6 O at 2.14–2.26 Å
Co ×2; neighbours 6 O at 2.08–2.16 Å
Co ×4; neighbours 6 O at 2.08–2.14 Å
Co ×2; neighbours 6 O at 2.08–2.16 Å
Te ×2; neighbours 6 O at 2.02–2.05 Å
O ×4; neighbours 1 Te at 2.02 Å, 2 Co at 2.14 Å, 3 Li at 2.14–2.18 Å
O ×8; neighbours 1 Te at 2.05 Å, 2 Li at 2.05–2.26 Å, 3 Co at 2.12–2.16 Å
O ×4; neighbours 4 Co at 2.08 Å, 2 Li at 2.24 Å
Volume 154.7 Å³ per formula unit, formation energy -540 kcal/mol

NiP2N2O12F2
Space group P1 (No. 1), 38 atoms in the conventional cell
Cell: a = 7.099 Å, b = 9.066 Å, c = 9.226 Å, α = 78.07 °, β = 79.41 °, γ = 78.79 °
Ni ×1; neighbours 4 O at 1.86–2.04 Å
Ni ×1; neighbours 4 O at 1.85–2.03 Å
P ×1; neighbours 3 O at 1.46–1.60 Å, 1 F at 1.52 Å
P ×1; neighbours 3 O at 1.45–1.61 Å, 1 F at 1.52 Å
P ×1; neighbours 3 O at 1.46–1.60 Å, 1 F at 1.52 Å
P ×1; neighbours 3 O at 1.45–1.61 Å, 1 F at 1.52 Å
N ×1; neighbours 1 N at 1.23 Å, 1 O at 1.40 Å
N ×1; neighbours 1 O at 1.34 Å
N ×1; neighbours 1 N at 1.23 Å, 1 O at 1.40 Å
N ×1; neighbours 1 O at 1.34 Å
O ×1; neighbours 1 O at 1.49 Å, 1 P at 1.55 Å
O ×1; neighbours 1 O at 1.49 Å, 1 P at 1.56 Å
O ×1; neighbours 1 O at 1.49 Å, 1 P at 1.55 Å
O ×1; neighbours 1 O at 1.49 Å, 1 P at 1.56 Å
O ×1; neighbours 1 P at 1.46 Å, 1 Ni at 2.03 Å
O ×1; neighbours 1 P at 1.45 Å, 1 Ni at 2.04 Å
O ×1; neighbours 1 P at 1.46 Å, 1 Ni at 2.03 Å
O ×1; neighbours 1 P at 1.45 Å, 1 Ni at 2.03 Å
O ×1; neighbours 1 N at 1.40 Å, 1 P at 1.60 Å
O ×1; neighbours 1 N at 1.34 Å, 1 P at 1.61 Å
O ×1; neighbours 1 N at 1.40 Å, 1 P at 1.60 Å
O ×1; neighbours 1 N at 1.34 Å, 1 P at 1.61 Å
O ×1; neighbours 1 O at 1.49 Å, 1 Ni at 1.86 Å
O ×1; neighbours 1 O at 1.49 Å, 1 Ni at 1.85 Å
O ×1; neighbours 1 O at 1.49 Å, 1 Ni at 1.86 Å
O ×1; neighbours 1 O at 1.49 Å, 1 Ni at 1.85 Å
O ×1; neighbours 1 O at 1.21 Å
O ×1; neighbours 1 O at 1.21 Å
O ×1; neighbours 1 O at 1.21 Å
O ×1; neighbours 1 O at 1.21 Å
O ×1; neighbours 1 O at 1.21 Å
O ×1; neighbours 1 O at 1.21 Å
O ×1; neighbours 1 O at 1.21 Å
O ×1; neighbours 1 O at 1.21 Å
F ×1; neighbours 1 P at 1.52 Å
F ×1; neighbours 1 P at 1.52 Å
F ×1; neighbours 1 P at 1.52 Å
F ×1; neighbours 1 P at 1.52 Å
Volume 281.7 Å³ per formula unit, formation energy -333 kcal/mol

BaCo2Sm2O6
Space group P4_2/mnm (No. 136), 44 atoms in the conventional cell
Cell: a = 5.529 Å, c = 19.824 Å
Ba ×4; neighbours 10 O at 2.71–3.10 Å
Sm ×8; neighbours 8 O at 2.21–3.23 Å
Co ×8; neighbours 5 O at 1.97–2.22 Å
O ×8; neighbours 2 Co at 1.97 Å, 2 Sm at 2.44 Å, 2 Ba at 2.94 Å
O ×4; neighbours 2 Co at 1.98 Å, 4 Ba at 2.71–2.84 Å
O ×8; neighbours 5 Sm at 2.21–3.23 Å, 1 Co at 2.22 Å
O ×4; neighbours 2 Co at 2.00 Å, 2 Sm at 2.32 Å, 2 Ba at 3.10 Å
Volume 151.5 Å³ per formula unit, formation energy -659 kcal/mol

Mg6CrGa
Space group Amm2 (No. 38), 16 atoms in the conventional cell
Cell: a = 4.903 Å, b = 6.192 Å, c = 10.683 Å
Mg ×4; neighbours 2 Cr at 3.02–3.15 Å, 2 Ga at 3.04 Å, 8 Mg at 3.04–3.14 Å
Mg ×2; neighbours 10 Mg at 3.03–3.09 Å, 2 Cr at 3.10 Å
Mg ×4; neighbours 2 Ga at 2.97–3.20 Å, 2 Cr at 3.01 Å, 8 Mg at 3.02–3.17 Å
Mg ×2; neighbours 10 Mg at 3.03–3.11 Å, 2 Ga at 3.10 Å
Cr ×2; neighbours 2 Ga at 2.96 Å, 10 Mg at 3.01–3.15 Å
Ga ×2; neighbours 2 Cr at 2.96 Å, 10 Mg at 2.97–3.20 Å
Volume 162.2 Å³ per formula unit, formation energy 15 kcal/mol

Rb2Pt3US6
Space group Fmmm (No. 69), 96 atoms in the conventional cell
Cell: a = 9.711 Å, b = 14.289 Å, c = 16.844 Å
Rb ×8; neighbours 8 S at 3.24 Å
Rb ×8; neighbours 10 S at 3.56–3.74 Å
U ×8; neighbours 6 S at 2.72–2.75 Å
Pt ×16; neighbours 4 S at 2.35 Å
Pt ×8; neighbours 4 S at 2.34 Å
S ×32; neighbours 2 Pt at 2.34–2.36 Å, 1 U at 2.72 Å, 3 Rb at 3.24–3.74 Å
S ×16; neighbours 2 Pt at 2.35 Å, 1 U at 2.75 Å, 3 Rb at 3.24–3.56 Å
Volume 292.2 Å³ per formula unit, formation energy -302 kcal/mol

CuHgSBr
Space group Pbam (No. 55), 32 atoms in the conventional cell
Cell: a = 9.923 Å, b = 18.412 Å, c = 4.128 Å
Cu ×4; neighbours 2 S at 2.27 Å, 2 Br at 2.44–2.83 Å
Cu ×4; neighbours 2 S at 2.28 Å, 2 Br at 2.44–2.78 Å
Hg ×4; neighbours 2 S at 2.37 Å, 2 Br at 3.03 Å
Hg ×2; neighbours 2 S at 2.36 Å, 4 Br at 3.26 Å
Hg ×2; neighbours 2 S at 2.37 Å, 4 Br at 3.25 Å
S ×4; neighbours 2 Cu at 2.28 Å, 2 Hg at 2.36 Å
S ×4; neighbours 2 Cu at 2.27 Å, 2 Hg at 2.37 Å
Br ×4; neighbours 2 Cu at 2.44 Å, 2 Hg at 3.03 Å
Br ×4; neighbours 2 Cu at 2.78–2.83 Å, 4 Hg at 3.25 Å
Volume 94.3 Å³ per formula unit, formation energy -40 kcal/mol

## Lowest-energy products of mixtures of solids, 0 K

Cr2Te3 + Pr2Te3: no products of lower energy found
Cs2S + Zn: no products of lower energy found
MoS2 + In2S3: no products of lower energy found
UF6 + 2 Dy = U + 2 DyF3   -1164 ± 17 kJ/mol
3 BaO + 2 Pr = 3 Ba + Pr2O3   -140 ± 15 kJ/mol
NiCl2 + CdCl2: no products of lower energy found
CeF3 + NdF3: no products of lower energy found
XeF2 + ErF3: no products of lower energy found
BiF3 + Y = Bi + YF3   -820 ± 10 kJ/mol
Dy2Te3 + 6 Rb = 2 Dy + 3 Rb2Te   -221 ± 40 kJ/mol

3 CrTe3 + 5 Sn = Cr3Te4 + 5 SnTe   -59 ± 15 kcal/mol
CeF3 + Gd: no products of lower energy found
NdN + Be3N2: no products of lower energy found
CeSe2 + Tb = CeSe + TbSe   -59 ± 4 kcal/mol
Nd2Te3 + ZrTe2: no products of lower energy found
H2O + Re: no products of lower energy found
3 Ag2O + 2 Gd = 6 Ag + Gd2O3   -415 ± 5 kcal/mol
2 AcI3 + 3 Sr = 2 Ac + 3 SrI2   -101 ± 5 kcal/mol
AcN + Li: no products of lower energy found
3 ZnF2 + 2 Er = 3 Zn + 2 ErF3   -262 ± 5 kcal/mol

## Polymorphs of Cr3Te4 (±7 meV/atom)

A) P-3m1, 167.9 Å³ per formula unit, relative energy 49 meV/atom
   Cr: 6 Te at 2.80 Å, 2 Cr at 3.25 Å
   Cr: 6 Te at 2.70–2.81 Å, 1 Cr at 3.25 Å
   Te: 3 Cr at 2.70 Å
   Te: 6 Cr at 2.80–2.81 Å

B) C2/m, 167.5 Å³ per formula unit, relative energy 0 meV/atom
   Cr: 6 Te at 2.75–2.78 Å, 2 Cr at 3.19 Å
   Cr: 6 Te at 2.70–2.82 Å, 1 Cr at 3.19 Å
   Te: 5 Cr at 2.78–2.82 Å
   Te: 4 Cr at 2.70–2.75 Å

## Polymorphs of Cr3MnTe4 (±1.2 kcal/mol)

a) P2/m, 185.2 Å³ per formula unit, energy above the lowest 0.0 kcal/mol; a = 6.412 Å, b = 4.076 Å, c = 7.087 Å, β = 90.1 °
   Mn (0.500, 0.000, 0.000): 6 Te at 2.87–2.89 Å, 2 Cr at 3.21 Å
   Cr (0.500, 0.500, 0.500): 6 Te at 2.83–2.87 Å, 2 Cr at 3.21 Å
   Cr (0.000, 0.000, 0.000): 6 Te at 2.83–2.88 Å, 2 Mn at 3.21 Å
   Cr (0.000, 0.500, 0.500): 6 Te at 2.81–2.84 Å, 2 Cr at 3.21 Å
   Te (0.759, 0.500, 0.831): 4 Cr at 2.81–2.87 Å, 2 Mn at 2.89 Å
   Te (0.748, 0.000, 0.337): 5 Cr at 2.83–2.88 Å, 1 Mn at 2.87 Å

b) C2/m, 185.1 Å³ per formula unit, energy above the lowest 0.1 kcal/mol; a = 14.625 Å, b = 4.083 Å, c = 7.071 Å, β = 118.7 °
   Mn (0.500, 0.500, 0.000): 6 Te at 2.87 Å, 2 Cr at 3.19 Å
   Cr (0.500, 0.000, 0.500): 6 Te at 2.84–2.86 Å, 2 Cr at 3.22 Å
   Cr (0.249, 0.000, 0.248): 6 Te at 2.83–2.85 Å, 1 Mn at 3.19 Å, 1 Cr at 3.22 Å
   Te (0.373, 0.500, 0.210): 5 Cr at 2.83–2.86 Å, 1 Mn at 2.88 Å
   Te (0.373, 0.000, 0.703): 4 Cr at 2.84 Å, 2 Mn at 2.87 Å

## Lowest-energy products of mixtures of solids, 0 K

Cr2Te3 + NiTe: no products of lower energy found
TlF3 + Ho → Tl + HoF3   -969 ± 10 kJ/mol

15 CrTe3 + 7 Dy2Te3 ⟶ 3 Cr5Te8 + 14 DyTe3
Formation energies (kJ/mol): CrTe3 -88.94; Dy2Te3 -797.46; Cr5Te8 -439.87; DyTe3 -422.68.
ΔE = 3×(-439.87) + 14×(-422.68) − 15×(-88.94) − 7×(-797.46) ≈ -321 ± 120 kJ/mol

Gd2O3 + Ac2O3: no products of lower energy found

PmN + GdN: no products of lower energy found

Gd2S3 + Pd: no products of lower energy found

Cr2Te3 + 3 Sr ⟶ 2 Cr + 3 SrTe
Formation energies (kJ/mol): Cr2Te3 −170.76; Sr 0.00; Cr 0.00; SrTe −390.10.
ΔE = 2×(0.00) + 3×(−390.10) − 1×(−170.76) − 3×(0.00) ≈ −1000 ± 30 kJ/mol

PrCl3 + ScCl3: no products of lower energy found

Cr2Te3 + SnTe: no products of lower energy found

IrF3 + RuF3: no products of lower energy found

## Polymorphs of Li2Cr3TeO8 (±9 kJ/mol)

1) R-3m, 149.0 Å³ per formula unit, relative energy 28.6 kJ/mol; a = 5.861 Å, c = 15.024 Å
   Li (0.333, 0.667, 0.797): 4 O at 2.00–2.02 Å
   Cr (0.500, 0.500, 0.000): 6 O at 1.98–2.00 Å
   Te (0.667, 0.333, 0.833): 6 O at 2.05 Å
   O (0.333, 0.667, 0.932): 3 Cr at 1.98 Å, 1 Li at 2.02 Å
   O (0.514, 0.028, 0.745): 1 Li at 2.00 Å, 2 Cr at 2.00 Å, 1 Te at 2.05 Å
2) P6_3mc, 142.7 Å³ per formula unit, relative energy 0.0 kJ/mol; a = 5.854 Å, c = 9.618 Å
   Li (0.667, 0.333, 0.406): 4 O at 1.94–1.97 Å
   Li (0.000, 0.000, 0.491): 4 O at 1.75–1.92 Å
   Cr (0.830, 0.660, 0.715): 6 O at 1.94–2.02 Å
   Te (0.667, 0.333, 0.989): 6 O at 2.04–2.10 Å
   O (0.840, 0.680, 0.097): 1 Li at 1.92 Å, 2 Cr at 2.02 Å, 1 Te at 2.04 Å
   O (0.517, 0.483, 0.839): 1 Li at 1.97 Å, 2 Cr at 1.99 Å, 1 Te at 2.10 Å
   O (0.667, 0.333, 0.608): 1 Li at 1.94 Å, 3 Cr at 1.95 Å
   O (0.000, 0.000, 0.808): 1 Li at 1.75 Å, 3 Cr at 1.94 Å